# Relaxed crystal structure (calculated, machine-learned potential, ±5 kJ/mol per atom)

Er4Sb3
Space group I-43d (No. 220), 28 atoms in the conventional cell
Cell: a = 9.011 Å
Er ×16 at 0.5735 0.5735 0.5735; neighbours 6 Sb at 3.02–3.22 Å, 11 Er at 3.45–4.33 Å
Sb ×12 at 0.5000 0.7500 0.8750; neighbours 8 Er at 3.02–3.22 Å
Volume 182.9 Å³ per formula unit, formation energy -794 kJ/mol